Crystal structures (computed, ±5 kJ/mol per atom)

### Fe2O3
Space group P4_12_12 (No. 92), 160 atoms in the conventional cell
Cell: a = 8.322 Å, c = 24.896 Å
Fe ×8 at 0.7459 0.0160 0.7106
Fe ×8 at 0.2592 0.0038 0.5435
Fe ×8 at 0.4944 0.2465 0.6265
Fe ×4 at 0.6066 0.3934 0.7500
Fe ×8 at 0.3875 0.6251 0.5870
Fe ×8 at 0.3861 0.8734 0.6685
Fe ×8 at 0.8554 0.3804 0.6621
Fe ×8 at 0.8584 0.6344 0.7458
Fe ×4 at 0.1207 0.8793 0.7500
O ×8 at 0.6067 0.1409 0.7545
O ×8 at 0.3590 0.1172 0.6713
O ×8 at 0.3866 0.8682 0.5874
O ×8 at 0.1140 0.6381 0.7523
O ×8 at 0.8890 0.6177 0.6696
O ×8 at 0.8832 0.3959 0.5846
O ×8 at 0.3748 0.3728 0.7460
O ×8 at 0.1295 0.8867 0.6691
O ×8 at 0.6156 0.6437 0.5782
O ×8 at 0.3593 0.6410 0.6639
O ×8 at 0.6276 0.3652 0.6703
O ×8 at 0.1274 0.1205 0.7481
Volume 53.9 Å³ per formula unit, formation energy -810 kJ/mol

---

### CeAsO5F
Space group P2_1/c (No. 14), 32 atoms in the conventional cell
Cell: a = 5.218 Å, b = 7.323 Å, c = 12.526 Å, β = 110.29 °
Ce ×4 at 0.5560 0.3052 0.3053
As ×4 at 0.1144 0.6178 0.3847
O ×4 at 0.2334 0.7750 0.3171
O ×4 at 0.7730 0.5982 0.3133
O ×4 at 0.1614 0.8170 0.0180
O ×4 at 0.7348 0.9163 0.1184
O ×4 at 0.5855 0.5558 0.0235
F ×4 at 0.6951 0.0079 0.3260
Volume 112.2 Å³ per formula unit, formation energy -1782 kJ/mol

---

### LiScHg2
Space group Fm-3m (No. 225), 16 atoms in the conventional cell
Cell: a = 6.720 Å
Li ×4 at 0.0000 0.0000 0.0000
Sc ×4 at 0.0000 0.0000 0.5000
Hg ×8 at 0.2500 0.7500 0.2500
Volume 75.9 Å³ per formula unit, formation energy -191 kJ/mol

---

### MgGeP2
Space group P-4m2 (No. 115), 4 atoms in the conventional cell
Cell: a = 3.824 Å, c = 5.914 Å
Mg ×1 at 0.0000 0.0000 0.0000
Ge ×1 at 0.5000 0.5000 0.5000
P ×2 at 0.0000 0.5000 0.2689
Volume 86.5 Å³ per formula unit, formation energy -127 kJ/mol

---

### Cu6La4Mo9O36
Space group R3c (No. 161), 330 atoms in the conventional cell
Cell: a = 20.825 Å, c = 12.781 Å
La ×18 at 0.8042 0.1493 0.6027
La ×6 at 0.0000 0.0000 0.0039
Cu ×18 at 0.9435 0.1258 0.4588
Cu ×18 at 0.9861 0.2184 0.2819
Mo ×18 at 0.7923 0.9532 0.5364
Mo ×18 at 0.2703 0.9822 0.4899
Mo ×18 at 0.9488 0.1012 0.7539
O ×18 at 0.2273 0.9368 0.3680
O ×18 at 0.9439 0.0401 0.1467
O ×18 at 0.3831 0.1428 0.2854
O ×18 at 0.9910 0.3552 0.4819
O ×18 at 0.8943 0.6425 0.4230
O ×18 at 0.2691 0.4002 0.6940
O ×18 at 0.5266 0.2634 0.3352
O ×18 at 0.8648 0.7605 0.2321
O ×18 at 0.7391 0.5690 0.5025
O ×18 at 0.0218 0.1918 0.7631
O ×18 at 0.1047 0.0503 0.3703
O ×18 at 0.5538 0.7169 0.6908
Volume 800.1 Å³ per formula unit, formation energy -11475 kJ/mol

---

### Rb2In3
Space group I4/mmm (No. 139), 20 atoms in the conventional cell
Cell: a = 6.806 Å, c = 15.654 Å
Rb ×4 at 0.5000 0.5000 0.1094
Rb ×4 at 0.5000 0.0000 0.2500
In ×8 at 0.0000 0.7038 0.0000
In ×4 at 0.5000 0.5000 0.3520
Volume 181.3 Å³ per formula unit, formation energy -91 kJ/mol

Crystal structure (±3 kJ/mol per atom)

### Sr2ZrNbO6
Space group Fm-3m (No. 225), 40 atoms in the conventional cell
Cell: a = 8.144 Å
Sr ×8 at 0.2500 0.2500 0.7500; neighbours 12 O at 2.88 Å
Zr ×4 at 0.0000 0.0000 0.0000; neighbours 6 O at 2.07 Å
Nb ×4 at 0.0000 0.5000 0.0000; neighbours 6 O at 2.00 Å
O ×24 at 0.2460 0.5000 0.0000; neighbours 1 Nb at 2.00 Å, 1 Zr at 2.07 Å, 4 Sr at 2.88 Å
Volume 135.0 Å³ per formula unit, formation energy -3211 kJ/mol
Same arrangement of atoms: CeEu2CrO6, Cs2NaScCl6, Cs2AgCeI6, Na2LiAlH6